Solid-state reactions, energies at 0 K (calculated)

3 CdTe + 2 GaBr3 → 3 CdBr2 + Ga2Te3
Formation energies (kcal/mol): CdTe -24.5; GaBr3 -89.2; CdBr2 -73.0; Ga2Te3 -47.1.
ΔE = 3×(-73.0) + 1×(-47.1) − 3×(-24.5) − 2×(-89.2) ≈ -14 ± 10 kcal/mol

Cs2O + CdCl2 → 2 CsCl + CdO
Formation energies (kcal/mol): Cs2O -81; CdCl2 -94; CsCl -106; CdO -61.
ΔE = 2×(-106) + 1×(-61) − 1×(-81) − 1×(-94) = -98 ± 2 kcal/mol

2 Gd2S3 + 3 HfTe2 → 2 Gd2Te3 + 3 HfS2
Formation energies (kcal/mol): Gd2S3 -276.1; HfTe2 -68.5; Gd2Te3 -189.0; HfS2 -123.1.
ΔE = 2×(-189.0) + 3×(-123.1) − 2×(-276.1) − 3×(-68.5) ≈ 10 ± 13 kcal/mol

3 CdCl2 + Al2Te3 → 3 CdTe + 2 AlCl3
Formation energies (kcal/mol): CdCl2 -94.25; Al2Te3 -65.20; CdTe -24.51; AlCl3 -169.86.
ΔE = 3×(-24.51) + 2×(-169.86) − 3×(-94.25) − 1×(-65.20) ≈ -65 ± 10 kcal/mol

Ag2Te + BaCl2 → 2 AgCl + BaTe
Formation energies (kcal/mol): Ag2Te -7.9; BaCl2 -206.8; AgCl -30.5; BaTe -96.9.
ΔE = 2×(-30.5) + 1×(-96.9) − 1×(-7.9) − 1×(-206.8) ≈ 57 ± 4 kcal/mol

Na2Se + ZnBr2 → 2 NaBr + ZnSe
Formation energies (kcal/mol): Na2Se -88; ZnBr2 -77; NaBr -85; ZnSe -43.
ΔE = 2×(-85) + 1×(-43) − 1×(-88) − 1×(-77) = -48 ± 4 kcal/mol

6 AgF + Al2Te3 → 3 Ag2Te + 2 AlF3
Formation energies (kcal/mol): AgF -48.8; Al2Te3 -65.2; Ag2Te -7.9; AlF3 -362.1.
ΔE = 3×(-7.9) + 2×(-362.1) − 6×(-48.8) − 1×(-65.2) ≈ -390 ± 12 kcal/mol

2 CaCl2 + HfSe2 → 2 CaSe + HfCl4
Formation energies (kcal/mol): CaCl2 -191.4; HfSe2 -106.2; CaSe -106.7; HfCl4 -239.8.
ΔE = 2×(-106.7) + 1×(-239.8) − 2×(-191.4) − 1×(-106.2) ≈ 36 ± 6 kcal/mol

2 LiBr + SrS → Li2S + SrBr2
Formation energies (kcal/mol): LiBr -82.4; SrS -114.6; Li2S -106.9; SrBr2 -169.7.
ΔE = 1×(-106.9) + 1×(-169.7) − 2×(-82.4) − 1×(-114.6) ≈ 3 ± 3 kcal/mol

ZrO2 + HfI4 → ZrI4 + HfO2
Formation energies (kcal/mol): ZrO2 -262.9; HfI4 -118.6; ZrI4 -119.1; HfO2 -268.2.
ΔE = 1×(-119.1) + 1×(-268.2) − 1×(-262.9) − 1×(-118.6) ≈ -6 ± 3 kcal/mol


3 CaS + 2 YN ⟶ Ca3N2 + Y2S3   140 ± 8 kcal/mol
2 Zn3N2 + 3 ZrCl4 ⟶ 6 ZnCl2 + Zr3N4   -154 ± 20 kcal/mol
2 CdS + HfTe2 ⟶ 2 CdTe + HfS2   -30 ± 5 kcal/mol
3 BaSe + Nd2Te3 ⟶ 3 BaTe + Nd2Se3   -15 ± 8 kcal/mol
2 NaF + Rb2Te ⟶ Na2Te + 2 RbF   13 ± 5 kcal/mol
6 KBr + Ga2Te3 ⟶ 3 K2Te + 2 GaBr3   177 ± 12 kcal/mol
Li2Se + BeS ⟶ Li2S + BeSe   7 ± 3 kcal/mol
2 GdN + Lu2S3 ⟶ Gd2S3 + 2 LuN   -30 ± 7 kcal/mol


3 ZnCl2 + Nd2O3 → 3 ZnO + 2 NdCl3
Formation energies (eV): ZnCl2 -4.35; Nd2O3 -18.72; ZnO -3.65; NdCl3 -10.75.
ΔE = 3×(-3.65) + 2×(-10.75) − 3×(-4.35) − 1×(-18.72) = -0.68 ± 0.2 eV

Mg3N2 + 2 GaBr3 → 3 MgBr2 + 2 GaN
Formation energies (eV): Mg3N2 -4.535; GaBr3 -3.870; MgBr2 -5.306; GaN -1.367.
ΔE = 3×(-5.306) + 2×(-1.367) − 1×(-4.535) − 2×(-3.870) ≈ -6.38 ± 0.4 eV

Li2S + Rb2Se → Li2Se + Rb2S
Formation energies (eV): Li2S -4.634; Rb2Se -3.748; Li2Se -4.360; Rb2S -3.636.
ΔE = 1×(-4.360) + 1×(-3.636) − 1×(-4.634) − 1×(-3.748) ≈ 0.39 ± 0.18 eV

4 RbF + ZrI4 → 4 RbI + ZrF4
Formation energies (eV): RbF -5.779; ZrI4 -5.165; RbI -3.456; ZrF4 -19.887.
ΔE = 4×(-3.456) + 1×(-19.887) − 4×(-5.779) − 1×(-5.165) ≈ -5.43 ± 0.09 eV

3 BeI2 + 2 LaBr3 → 3 BeBr2 + 2 LaI3
Formation energies (eV): BeI2 -2.177; LaBr3 -9.172; BeBr2 -3.672; LaI3 -6.978.
ΔE = 3×(-3.672) + 2×(-6.978) − 3×(-2.177) − 2×(-9.172) ≈ -0.10 ± 0.12 eV

Na2S + 2 CsCl → 2 NaCl + Cs2S
Formation energies (eV): Na2S -3.85; CsCl -4.60; NaCl -4.28; Cs2S -3.74.
ΔE = 2×(-4.28) + 1×(-3.74) − 1×(-3.85) − 2×(-4.60) = 0.75 ± 0.16 eV

2 AgBr + BeO → Ag2O + BeBr2
Formation energies (eV): AgBr -0.97; BeO -6.33; Ag2O -0.36; BeBr2 -3.67.
ΔE = 1×(-0.36) + 1×(-3.67) − 2×(-0.97) − 1×(-6.33) = 4.24 ± 0.1 eV

CaI2 + ZnCl2 → CaCl2 + ZnI2
Formation energies (eV): CaI2 -5.57; ZnCl2 -4.35; CaCl2 -8.30; ZnI2 -2.25.
ΔE = 1×(-8.30) + 1×(-2.25) − 1×(-5.57) − 1×(-4.35) = -0.63 ± 0.04 eV

2 Cs2O + ZrS2 → 2 Cs2S + ZrO2
Formation energies (eV): Cs2O -3.5160; ZrS2 -5.2276; Cs2S -3.7430; ZrO2 -11.3988.
ΔE = 2×(-3.7430) + 1×(-11.3988) − 2×(-3.5160) − 1×(-5.2276) ≈ -6.63 ± 0.2 eV

Al2Te3 + La2O3 → Al2O3 + La2Te3
Formation energies (eV): Al2Te3 -2.827; La2O3 -18.572; Al2O3 -17.463; La2Te3 -9.143.
ΔE = 1×(-17.463) + 1×(-9.143) − 1×(-2.827) − 1×(-18.572) ≈ -5.21 ± 0.3 eV